## Crystal structures of PrPdSb (calculated, ±1.9 kJ/mol)

1) P6_3/mmc, 70.9 Å³ per formula unit, relative energy 2.5 kJ/mol
   Pr: 6 Pd at 3.29 Å, 6 Sb at 3.29 Å, 8 Pr at 3.95–4.55 Å
   Sb: 3 Pd at 2.63 Å, 6 Pr at 3.29 Å
   Pd: 3 Sb at 2.63 Å, 6 Pr at 3.29 Å
2) C2/m, 72.5 Å³ per formula unit, relative energy 120.4 kJ/mol
   Pr: 6 Pd at 3.06–3.15 Å, 5 Sb at 3.16–3.54 Å, 6 Pr at 3.88–4.43 Å
   Sb: 1 Pd at 2.65 Å, 2 Sb at 3.04 Å, 5 Pr at 3.16–3.54 Å
   Pd: 1 Sb at 2.65 Å, 2 Pd at 2.77–2.79 Å, 6 Pr at 3.06–3.15 Å
3) P6_3mc, 69.8 Å³ per formula unit, relative energy 0.0 kJ/mol
   Pr: 6 Pd at 3.07–3.49 Å, 6 Sb at 3.18–3.36 Å, 8 Pr at 3.86–4.57 Å
   Sb: 4 Pd at 2.69–3.34 Å, 6 Pr at 3.18–3.36 Å
   Pd: 4 Sb at 2.69–3.34 Å, 6 Pr at 3.07–3.49 Å


## Isostructural PrPdE, E = P, As and Sb, P6_3/mmc (No. 194) (±5 kJ/mol per atom)

compound: PrPdP, PrPdAs, PrPdSb
a (Å): 4.212, 4.333, 4.551
c (Å): 7.717, 7.716, 7.903
volume per formula unit (Å³): 59.3, 62.7, 70.9
E–Pd distance (Å): 2.43, 2.50, 2.63
formation energy (kJ/mol): -404, -396, -365


## Crystal structures of PrPdSn (±0.5 kcal/mol)

a) P-62m, 67.1 Å³ per formula unit, relative energy 0.0 kcal/mol
   Pr: 5 Pd at 3.06–3.11 Å, 6 Sn at 3.26–3.40 Å, 6 Pr at 3.93–4.10 Å
   Sn: 4 Pd at 2.79–2.87 Å, 6 Pr at 3.26–3.40 Å, 2 Sn at 3.27 Å
   Pd: 3 Sn at 2.87 Å, 6 Pr at 3.06 Å
   Pd: 6 Sn at 2.79 Å, 3 Pr at 3.11 Å
b) Pnma, 68.3 Å³ per formula unit, relative energy 0.3 kcal/mol
   Pr: 6 Pd at 3.10–3.41 Å, 6 Sn at 3.23–3.35 Å, 6 Pr at 3.79–4.67 Å
   Sn: 4 Pd at 2.70–2.88 Å, 6 Pr at 3.23–3.35 Å
   Pd: 4 Sn at 2.70–2.88 Å, 6 Pr at 3.10–3.41 Å


## Crystal structures of Rb2PrO3 (±0.9 kcal/mol)

1) Pnma, 125.3 Å³ per formula unit, energy above the lowest 5.8 kcal/mol; a = 6.356 Å, b = 11.017 Å, c = 7.158 Å
   Rb (0.267, 0.916, 0.389): 6 O at 2.80–3.12 Å
   Pr (0.226, 0.750, 0.846): 5 O at 2.00–2.24 Å
   O (0.487, 0.877, 0.774): 2 Pr at 2.23 Å, 4 Rb at 2.92–3.12 Å
   O (0.140, 0.750, 0.115): 1 Pr at 2.00 Å, 4 Rb at 2.80–2.99 Å

2) Fddd, 108.7 Å³ per formula unit, energy above the lowest 0.0 kcal/mol; a = 7.745 Å, b = 10.522 Å, c = 21.348 Å; origin choice 2
   Rb (0.625, 0.125, 0.867): 6 O at 2.70–2.93 Å
   Rb (0.875, 0.875, 0.799): 6 O at 2.74–3.00 Å
   Pr (0.875, 0.875, 0.460): 6 O at 2.23–2.36 Å
   O (0.201, 0.875, 0.875): 2 Pr at 2.26 Å, 4 Rb at 2.70–3.00 Å
   O (0.843, 0.596, 0.777): 2 Pr at 2.23–2.36 Å, 4 Rb at 2.74–2.98 Å

3) Cmc2_1, 125.8 Å³ per formula unit, energy above the lowest 5.9 kcal/mol; a = 11.058 Å, b = 7.173 Å, c = 6.346 Å
   Rb (0.165, 0.360, 0.724): 6 O at 2.81–3.14 Å
   Pr (0.000, 0.903, 0.762): 5 O at 2.00–2.23 Å
   O (0.374, 0.525, 0.999): 2 Pr at 2.23 Å, 4 Rb at 2.84–3.14 Å
   O (0.000, 0.365, 0.351): 1 Pr at 2.00 Å, 4 Rb at 2.81–2.99 Å


## Crystal structures of Rb2MgPr2W4O16 (±4 kcal/mol)

1) P1, 351.3 Å³ per formula unit, energy above the lowest 33.2 kcal/mol
   Rb: 12 O at 2.79–3.71 Å
   Pr: 7 O at 2.21–2.55 Å
   Mg: 4 O at 1.89–1.98 Å
   W: 6 O at 1.78–2.23 Å
   O: 1 to 2 W at 1.78–2.23 Å, 1 to 2 Rb at 2.79–3.71 Å, 0 to 1 Mg at 1.89–1.98 Å, 0 to 2 Pr at 2.21–2.55 Å
2) C2, 344.1 Å³ per formula unit, energy above the lowest 0.0 kcal/mol
   Rb: 12 O at 2.78–3.58 Å
   Pr: 8 O at 2.33–2.74 Å
   Mg: 4 O at 1.99–2.04 Å
   W: 6 O at 1.80–2.15 Å
   O: 1 to 2 W at 1.80–2.15 Å, 1 to 2 Rb at 2.78–3.58 Å, 0 to 1 Mg at 1.99–2.04 Å, 0 to 2 Pr at 2.33–2.74 Å
3) C2, 342.8 Å³ per formula unit, energy above the lowest 8.7 kcal/mol
   Rb: 10 to 12 O at 2.64–3.69 Å
   Pr: 8 O at 2.35–2.80 Å
   Mg: 4 O at 1.89–1.99 Å
   W: 6 O at 1.80–2.24 Å
   O: 0 to 1 Mg at 1.89–1.99 Å, 1 to 2 W at 1.80–2.24 Å, 1 to 2 Rb at 2.64–3.69 Å, 0 to 2 Pr at 2.35–2.80 Å
4) C2, 331.7 Å³ per formula unit, energy above the lowest 5.4 kcal/mol
   Rb: 12 O at 2.66–3.67 Å
   Pr: 8 O at 2.33–2.71 Å
   Mg: 6 O at 2.03–2.46 Å
   W: 6 O at 1.84–2.17 Å
   O: 1 to 2 W at 1.84–2.17 Å, 0 to 1 Mg at 2.03–2.46 Å, 1 to 2 Rb at 2.66–3.67 Å, 0 to 2 Pr at 2.33–2.71 Å


## Crystal structures of Rb3PrF6 (±6 kJ/mol)

1) I4/mmm, 250.8 Å³ per formula unit, energy above the lowest 36.7 kJ/mol; a = 7.201 Å, c = 9.671 Å
   Rb (0.000, 0.500, 0.250): 8 F at 2.77–3.60 Å
   Rb (0.000, 0.000, 0.500): 2 F at 2.54 Å
   Pr (0.500, 0.500, 0.500): 6 F at 2.25–2.30 Å
   F (0.812, 0.500, 0.500): 1 Pr at 2.25 Å, 2 Rb at 2.77 Å
   F (0.500, 0.500, 0.737): 1 Pr at 2.30 Å, 5 Rb at 2.54–3.60 Å
2) Fm-3m, 230.4 Å³ per formula unit, energy above the lowest 0.0 kJ/mol; a = 9.731 Å
   Rb (0.750, 0.250, 0.250): 12 F at 3.45 Å
   Rb (0.000, 0.000, 0.000): 6 F at 2.61 Å
   Pr (0.000, 0.000, 0.500): 6 F at 2.25 Å
   F (0.732, 0.000, 0.000): 1 Pr at 2.25 Å, 5 Rb at 2.61–3.45 Å


## Relaxed crystal structure (±0.05 eV per atom)

### Rb2PrH8N5O19
Space group Cc (No. 9), 140 atoms in the conventional cell
Cell: a = 10.939 Å, b = 8.827 Å, c = 17.637 Å, β = 101.97 °
Rb ×4 at 0.9685 0.1022 0.3716; neighbours 11 O at 2.86–3.75 Å
Rb ×4 at 0.0522 0.6071 0.4244; neighbours 12 O at 2.81–3.74 Å
Pr ×4 at 0.7500 0.5612 0.6039; neighbours 12 O at 2.52–2.69 Å
H ×4 at 0.9626 0.1369 0.5777; neighbours 1 O at 0.97 Å
H ×4 at 0.9683 0.9664 0.5582; neighbours 1 O at 0.97 Å
H ×4 at 0.0350 0.6403 0.6319; neighbours 1 O at 0.97 Å
H ×4 at 0.0354 0.4663 0.6426; neighbours 1 O at 0.98 Å
H ×4 at 0.1443 0.6327 0.8208; neighbours 1 O at 0.96 Å
H ×4 at 0.0260 0.5961 0.7604; neighbours 1 O at 0.97 Å
H ×4 at 0.0381 0.1462 0.7681; neighbours 1 O at 0.97 Å
H ×4 at 0.9285 0.2575 0.7685; neighbours 1 O at 0.97 Å
N ×4 at 0.2439 0.7106 0.6011; neighbours 3 O at 1.22–1.26 Å
N ×4 at 0.2389 0.6600 0.2014; neighbours 3 O at 1.22–1.27 Å
N ×4 at 0.7679 0.5995 0.9531; neighbours 3 O at 1.22–1.27 Å
N ×4 at 0.7354 0.5498 0.2654; neighbours 3 O at 1.22–1.26 Å
N ×4 at 0.2750 0.6830 0.9897; neighbours 3 O at 1.23–1.27 Å
O ×4 at 0.2312 0.5768 0.5828; neighbours 1 N at 1.22 Å, 1 Rb at 3.07 Å
O ×4 at 0.8443 0.7191 0.1007; neighbours 1 N at 1.26 Å, 1 Pr at 2.69 Å
O ×4 at 0.1557 0.2145 0.1193; neighbours 1 N at 1.26 Å, 1 Pr at 2.68 Å, 1 Rb at 3.74 Å
O ×4 at 0.2343 0.5529 0.2445; neighbours 1 N at 1.22 Å, 1 Rb at 3.07 Å
O ×4 at 0.8345 0.2429 0.2088; neighbours 1 N at 1.26 Å, 1 Pr at 2.56 Å, 1 Rb at 3.19 Å
O ×4 at 0.1472 0.6944 0.1471; neighbours 1 N at 1.27 Å, 1 Pr at 2.62 Å
O ×4 at 0.7830 0.6894 0.9031; neighbours 1 N at 1.22 Å, 2 Rb at 2.88–3.18 Å
O ×4 at 0.6657 0.5946 0.9765; neighbours 1 N at 1.27 Å, 1 Pr at 2.63 Å, 2 Rb at 2.97–3.07 Å
O ×4 at 0.8520 0.5099 0.9852; neighbours 1 N at 1.26 Å, 1 Pr at 2.64 Å, 1 Rb at 2.83 Å
O ×4 at 0.7265 0.6046 0.3276; neighbours 1 N at 1.22 Å, 2 Rb at 3.08–3.62 Å
O ×4 at 0.6491 0.4715 0.2249; neighbours 1 N at 1.26 Å, 1 Pr at 2.61 Å, 1 Rb at 3.75 Å
O ×4 at 0.8313 0.5692 0.2372; neighbours 1 N at 1.26 Å, 1 Pr at 2.60 Å, 1 Rb at 3.68 Å
O ×4 at 0.2859 0.5894 0.9400; neighbours 1 N at 1.23 Å, 2 Rb at 3.05 Å
O ×4 at 0.1748 0.7544 0.9874; neighbours 1 N at 1.26 Å, 1 Pr at 2.62 Å, 2 Rb at 2.99–3.55 Å
O ×4 at 0.8646 0.2118 0.0457; neighbours 1 N at 1.27 Å, 1 Pr at 2.68 Å, 1 Rb at 3.63 Å
O ×4 at 0.0151 0.0605 0.5608; neighbours 2 H at 0.97 Å, 1 Pr at 2.52 Å, 1 Rb at 3.29 Å
O ×4 at 0.9850 0.5567 0.6448; neighbours 2 H at 0.97 Å, 1 Pr at 2.52 Å
O ×4 at 0.0552 0.6226 0.8143; neighbours 2 H at 0.96 Å, 2 Rb at 2.81–2.87 Å
O ×4 at 0.9840 0.1863 0.8002; neighbours 2 H at 0.97 Å, 2 Rb at 2.83–2.86 Å
Volume 416.5 Å³ per formula unit, formation energy -37.66 eV per formula unit


## Isostructural Rb2PrM5, M = Cl, Br and I, Pnma (No. 62) (±0.03 eV per atom)

compound,a (Å),b (Å),c (Å),volume per formula unit (Å³),M–Pr distance (Å),formation energy (eV per formula unit)
Rb2PrCl5,12.931,8.865,8.083,231.6,2.75,-20.27
Rb2PrBr5,13.475,9.297,8.477,265.5,2.90,-17.25
Rb2PrI5,14.368,9.934,9.114,325.2,3.15,-13.81